## Crystal structure (computed, ±3 kJ/mol per atom)

### Li2FeSiO4
Space group P2_1/c (No. 14), 32 atoms in the conventional cell
Cell: a = 5.041 Å, b = 10.878 Å, c = 7.833 Å, β = 128.57 °
Li ×4; neighbours 4 O at 1.92–2.02 Å
Li ×4; neighbours 4 O at 1.91–2.02 Å
Fe ×4; neighbours 4 O at 1.96–2.06 Å
Si ×4; neighbours 4 O at 1.62 Å
O ×4; neighbours 1 Si at 1.63 Å, 2 Li at 1.91 Å, 1 Fe at 2.00 Å
O ×4; neighbours 1 Si at 1.64 Å, 2 Li at 1.98–2.02 Å, 1 Fe at 2.06 Å
O ×4; neighbours 1 Si at 1.64 Å, 2 Li at 1.93–2.02 Å, 1 Fe at 1.96 Å
O ×4; neighbours 1 Si at 1.62 Å, 2 Li at 1.96–2.01 Å, 1 Fe at 1.98 Å
Volume 84.0 Å³ per formula unit, formation energy -1937 kJ/mol